# Crystal structures (calculated, machine-learned potential, ±0.03 eV per atom)

### Os5C17O16
Space group P-1 (No. 2), 152 atoms in the conventional cell
Cell: a = 9.842 Å, b = 15.681 Å, c = 16.137 Å, α = 96.54 °, β = 103.29 °, γ = 93.51 °
Os: neighbours 4 to 5 C at 1.89–2.17 Å, 2 to 3 Os at 2.75–2.93 Å
C: neighbours 0 to 1 O at 1.13–1.15 Å, 1 to 5 Os at 1.89–2.17 Å
O: neighbours 1 C at 1.13–1.15 Å
Volume 599.5 Å³ per formula unit, formation energy -24.07 eV per formula unit

### Os3C10O11
Space group P2_1/c (No. 14), 96 atoms in the conventional cell
Cell: a = 6.999 Å, b = 24.950 Å, c = 9.991 Å, β = 119.50 °
Os ×4 at 0.8080 0.8465 0.9651; neighbours 4 C at 1.92–1.95 Å
Os ×4 at 0.3873 0.8872 0.7588; neighbours 3 C at 1.86–1.95 Å, 1 O at 1.95 Å
Os ×4 at 0.6257 0.9096 0.1093; neighbours 3 C at 1.86–1.96 Å, 1 O at 1.94 Å
C ×4 at 0.9070 0.9149 0.9254; neighbours 1 O at 1.14 Å, 1 Os at 1.95 Å
C ×4 at 0.0705 0.8322 0.1571; neighbours 1 O at 1.14 Å, 1 Os at 1.93 Å
C ×4 at 0.8899 0.8062 0.8369; neighbours 1 O at 1.14 Å, 1 Os at 1.92 Å
C ×4 at 0.6378 0.7883 0.9853; neighbours 1 O at 1.14 Å, 1 Os at 1.95 Å
C ×4 at 0.4892 0.8906 0.6183; neighbours 1 O at 1.15 Å, 1 Os at 1.86 Å
C ×4 at 0.2808 0.8189 0.6656; neighbours 1 O at 1.14 Å, 1 Os at 1.91 Å
C ×4 at 0.1055 0.9222 0.6321; neighbours 1 O at 1.14 Å, 1 Os at 1.95 Å
C ×4 at 0.9116 0.9313 0.2419; neighbours 1 O at 1.15 Å, 1 Os at 1.86 Å
C ×4 at 0.6860 0.8544 0.2566; neighbours 1 O at 1.15 Å, 1 Os at 1.90 Å
C ×4 at 0.4998 0.9559 0.2050; neighbours 1 O at 1.14 Å, 1 Os at 1.96 Å
O ×4 at 0.4513 0.9435 0.9106; neighbours 2 Os at 1.94 Å
O ×4 at 0.9644 0.9545 0.8999; neighbours 1 C at 1.14 Å
O ×4 at 0.2239 0.8255 0.2738; neighbours 1 C at 1.14 Å
O ×4 at 0.9459 0.7822 0.7648; neighbours 1 C at 1.14 Å
O ×4 at 0.5330 0.7554 0.9962; neighbours 1 C at 1.14 Å
O ×4 at 0.5553 0.8943 0.5341; neighbours 1 C at 1.15 Å
O ×4 at 0.2167 0.7778 0.6112; neighbours 1 C at 1.14 Å
O ×4 at 0.9421 0.9425 0.5526; neighbours 1 C at 1.14 Å
O ×4 at 0.0880 0.9461 0.3196; neighbours 1 C at 1.15 Å
O ×4 at 0.7189 0.8197 0.3405; neighbours 1 C at 1.15 Å
O ×4 at 0.4483 0.9807 0.2774; neighbours 1 C at 1.14 Å
Volume 379.6 Å³ per formula unit, formation energy -16.16 eV per formula unit

### OsC4O4
Space group P-1 (No. 2), 72 atoms in the conventional cell
Cell: a = 9.315 Å, b = 9.340 Å, c = 13.857 Å, α = 78.91 °, β = 87.21 °, γ = 69.76 °
Os ×2 at 0.0769 0.4864 0.2720; neighbours 4 C at 1.91–1.95 Å, 2 Os at 2.99 Å
Os ×2 at 0.8977 0.7986 0.8080; neighbours 4 C at 1.91–1.96 Å, 2 Os at 3.00 Å
Os ×2 at 0.5570 0.9054 0.7826; neighbours 4 C at 1.91–1.96 Å, 2 Os at 3.00 Å
Os ×2 at 0.4001 0.3294 0.3469; neighbours 4 C at 1.91–1.96 Å, 2 Os at 2.99 Å
C ×2 at 0.3839 0.7586 0.6251; neighbours 1 O at 1.14 Å, 1 Os at 1.92 Å
C ×2 at 0.1089 0.0187 0.1467; neighbours 1 O at 1.14 Å, 1 Os at 1.91 Å
C ×2 at 0.5563 0.0327 0.8756; neighbours 1 O at 1.14 Å, 1 Os at 1.91 Å
C ×2 at 0.4242 0.4934 0.2428; neighbours 1 O at 1.14 Å, 1 Os at 1.96 Å
C ×2 at 0.3537 0.1711 0.4432; neighbours 1 O at 1.14 Å, 1 Os at 1.94 Å
C ×2 at 0.4205 0.9350 0.3244; neighbours 1 O at 1.14 Å, 1 Os at 1.95 Å
C ×2 at 0.3562 0.4578 0.4440; neighbours 1 O at 1.14 Å, 1 Os at 1.91 Å
C ×2 at 0.0982 0.6625 0.3128; neighbours 1 O at 1.14 Å, 1 Os at 1.91 Å
C ×2 at 0.5494 0.7300 0.8841; neighbours 1 O at 1.14 Å, 1 Os at 1.96 Å
C ×2 at 0.9078 0.8934 0.6696; neighbours 1 O at 1.14 Å, 1 Os at 1.96 Å
C ×2 at 0.1382 0.4153 0.7558; neighbours 1 O at 1.14 Å, 1 Os at 1.92 Å
C ×2 at 0.8846 0.2944 0.1764; neighbours 1 O at 1.14 Å, 1 Os at 1.91 Å
C ×2 at 0.8650 0.4445 0.8616; neighbours 1 O at 1.14 Å, 1 Os at 1.95 Å
C ×2 at 0.0417 0.3887 0.4037; neighbours 1 O at 1.14 Å, 1 Os at 1.94 Å
C ×2 at 0.1462 0.2904 0.0602; neighbours 1 O at 1.14 Å, 1 Os at 1.94 Å
C ×2 at 0.6603 0.0219 0.2361; neighbours 1 O at 1.15 Å, 1 Os at 1.91 Å
O ×2 at 0.9817 0.6625 0.5178; neighbours 1 C at 1.14 Å
O ×2 at 0.8288 0.6647 0.0194; neighbours 1 C at 1.14 Å
O ×2 at 0.6687 0.4745 0.4928; neighbours 1 C at 1.14 Å
O ×2 at 0.2455 0.6552 0.8343; neighbours 1 C at 1.14 Å
O ×2 at 0.1643 0.6046 0.0611; neighbours 1 C at 1.14 Å
O ×2 at 0.2090 0.0274 0.7561; neighbours 1 C at 1.15 Å
O ×2 at 0.9158 0.9529 0.5908; neighbours 1 C at 1.14 Å
O ×2 at 0.8961 0.0856 0.8831; neighbours 1 C at 1.14 Å
O ×2 at 0.3298 0.0841 0.5064; neighbours 1 C at 1.14 Å
O ×2 at 0.5618 0.4057 0.8132; neighbours 1 C at 1.14 Å
O ×2 at 0.5539 0.1094 0.9311; neighbours 1 C at 1.14 Å
O ×2 at 0.7446 0.1969 0.3912; neighbours 1 C at 1.14 Å
O ×2 at 0.5857 0.1660 0.6161; neighbours 1 C at 1.14 Å
O ×2 at 0.7328 0.6497 0.2348; neighbours 1 C at 1.14 Å
O ×2 at 0.5380 0.6347 0.9457; neighbours 1 C at 1.14 Å
O ×2 at 0.8863 0.2309 0.6667; neighbours 1 C at 1.14 Å
Volume 138.7 Å³ per formula unit, formation energy -6.36 eV per formula unit

### Os6C19O20
Space group Pnma (No. 62), 180 atoms in the conventional cell
Cell: a = 16.361 Å, b = 16.682 Å, c = 10.251 Å
Os ×8 at 0.8895 0.4115 0.7768; neighbours 4 C at 1.91–1.99 Å
Os ×8 at 0.3204 0.3318 0.9377; neighbours 3 C at 1.88–2.21 Å, 1 O at 2.07 Å, 1 Os at 2.69 Å
Os ×4 at 0.1544 0.7500 0.2149; neighbours 3 C at 1.88–2.21 Å, 1 O at 2.09 Å, 2 Os at 2.69 Å
Os ×4 at 0.3137 0.2500 0.1747; neighbours 4 C at 1.91–1.98 Å
C ×4 at 0.1963 0.2500 0.1390; neighbours 1 O at 1.14 Å, 1 Os at 1.96 Å
C ×8 at 0.3848 0.4070 0.0319; neighbours 1 O at 1.15 Å, 1 Os at 1.90 Å
C ×8 at 0.2260 0.3947 0.9586; neighbours 1 O at 1.15 Å, 1 Os at 1.88 Å
C ×8 at 0.0984 0.4785 0.2750; neighbours 1 O at 1.14 Å, 1 Os at 1.92 Å
C ×8 at 0.2233 0.9274 0.1679; neighbours 1 O at 1.14 Å, 1 Os at 1.95 Å
C ×4 at 0.2647 0.2500 0.5846; neighbours 1 O at 1.15 Å, 1 Os at 1.88 Å
C ×4 at 0.2653 0.7500 0.3375; neighbours 1 O at 1.18 Å, 3 Os at 2.21 Å
C ×8 at 0.6969 0.8372 0.7054; neighbours 1 O at 1.14 Å, 1 Os at 1.91 Å
C ×8 at 0.4956 0.3768 0.7990; neighbours 1 O at 1.13 Å, 1 Os at 1.99 Å
C ×4 at 0.9347 0.2500 0.3310; neighbours 1 O at 1.13 Å, 1 Os at 1.98 Å
C ×8 at 0.5660 0.5744 0.4479; neighbours 1 O at 1.14 Å, 1 Os at 1.91 Å
C ×4 at 0.0725 0.7500 0.0834; neighbours 1 O at 1.15 Å, 1 Os at 1.90 Å
O ×4 at 0.5894 0.7500 0.1100; neighbours 3 Os at 2.07–2.09 Å
O ×4 at 0.9961 0.7500 0.6631; neighbours 1 C at 1.13 Å
O ×8 at 0.0399 0.9288 0.9489; neighbours 1 C at 1.14 Å
O ×8 at 0.9244 0.0484 0.4108; neighbours 1 C at 1.15 Å
O ×8 at 0.8340 0.5695 0.0321; neighbours 1 C at 1.15 Å
O ×8 at 0.5556 0.1424 0.8439; neighbours 1 C at 1.13 Å
O ×4 at 0.7886 0.7500 0.4888; neighbours 1 C at 1.15 Å
O ×8 at 0.7932 0.1082 0.1397; neighbours 1 C at 1.14 Å
O ×8 at 0.7110 0.4377 0.8644; neighbours 1 C at 1.14 Å
O ×4 at 0.6636 0.2500 0.6810; neighbours 1 C at 1.18 Å
O ×8 at 0.5951 0.4126 0.1952; neighbours 1 C at 1.14 Å
O ×4 at 0.4731 0.2500 0.4981; neighbours 1 C at 1.15 Å
O ×4 at 0.3720 0.7500 0.6185; neighbours 1 C at 1.14 Å
Volume 699.5 Å³ per formula unit, formation energy -31.10 eV per formula unit

### Os2PtC10O10
Space group P-1 (No. 2), 46 atoms in the conventional cell
Cell: a = 6.953 Å, b = 8.775 Å, c = 12.637 Å, α = 81.71 °, β = 80.97 °, γ = 75.26 °
Os ×2 at 0.6277 0.6187 0.6937; neighbours 4 C at 1.91–1.96 Å, 1 Pt at 2.69 Å, 1 Os at 2.87 Å
Os ×2 at 0.4163 0.8335 0.8477; neighbours 4 C at 1.92–1.96 Å, 1 Pt at 2.70 Å, 1 Os at 2.87 Å
Pt ×2 at 0.6421 0.1135 0.3618; neighbours 2 C at 1.90 Å, 2 Os at 2.69 Å
C ×2 at 0.7848 0.4748 0.7962; neighbours 1 O at 1.14 Å, 1 Os at 1.93 Å
C ×2 at 0.2657 0.4824 0.4341; neighbours 1 O at 1.15 Å, 1 Os at 1.91 Å
C ×2 at 0.4127 0.5051 0.7213; neighbours 1 O at 1.14 Å, 1 Os at 1.96 Å
C ×2 at 0.3781 0.8394 0.4939; neighbours 1 O at 1.14 Å, 1 Pt at 1.90 Å
C ×2 at 0.8095 0.2651 0.1430; neighbours 1 O at 1.14 Å, 1 Os at 1.96 Å
C ×2 at 0.8058 0.7612 0.6482; neighbours 1 O at 1.14 Å, 1 Os at 1.95 Å
C ×2 at 0.6277 0.9495 0.8161; neighbours 1 O at 1.14 Å, 1 Os at 1.95 Å
C ×2 at 0.8316 0.9145 0.3507; neighbours 1 O at 1.14 Å, 1 Pt at 1.91 Å
C ×2 at 0.4723 0.2946 0.0296; neighbours 1 O at 1.14 Å, 1 Os at 1.92 Å
C ×2 at 0.2440 0.0089 0.9160; neighbours 1 O at 1.14 Å, 1 Os at 1.92 Å
O ×2 at 0.8561 0.8869 0.0414; neighbours 1 C at 1.14 Å
O ×2 at 0.6113 0.1942 0.5911; neighbours 1 C at 1.14 Å
O ×2 at 0.7067 0.5659 0.2667; neighbours 1 C at 1.14 Å
O ×2 at 0.0533 0.6836 0.8641; neighbours 1 C at 1.14 Å
O ×2 at 0.9434 0.7950 0.3458; neighbours 1 C at 1.14 Å
O ×2 at 0.8010 0.4589 0.4887; neighbours 1 C at 1.15 Å
O ×2 at 0.2547 0.9772 0.1970; neighbours 1 C at 1.14 Å
O ×2 at 0.8713 0.3919 0.8600; neighbours 1 C at 1.14 Å
O ×2 at 0.5965 0.6262 0.0417; neighbours 1 C at 1.14 Å
O ×2 at 0.0897 0.1569 0.3855; neighbours 1 C at 1.14 Å
Volume 366.0 Å³ per formula unit, formation energy -15.63 eV per formula unit

### Os4C12SO12
Space group P2_1/m (No. 11), 58 atoms in the conventional cell
Cell: a = 8.237 Å, b = 14.042 Å, c = 9.202 Å, β = 115.73 °
Os ×4 at 0.3181 0.3527 0.2097; neighbours 3 C at 1.91–1.93 Å, 1 S at 2.31 Å
Os ×2 at 0.2507 0.2500 0.4426; neighbours 3 C at 1.91 Å, 1 S at 2.36 Å
Os ×2 at 0.9954 0.2500 0.1159; neighbours 3 C at 1.89 Å
C ×4 at 0.5105 0.4448 0.2928; neighbours 1 O at 1.14 Å, 1 Os at 1.93 Å
C ×4 at 0.2959 0.3632 0.9953; neighbours 1 O at 1.14 Å, 1 Os at 1.91 Å
C ×4 at 0.1499 0.4515 0.1874; neighbours 1 O at 1.15 Å, 1 Os at 1.91 Å
C ×2 at 0.4209 0.2500 0.6652; neighbours 1 O at 1.15 Å, 1 Os at 1.92 Å
C ×4 at 0.0995 0.1532 0.4639; neighbours 1 O at 1.14 Å, 1 Os at 1.91 Å
C ×4 at 0.8234 0.1558 0.0974; neighbours 1 O at 1.15 Å, 1 Os at 1.89 Å
C ×2 at 0.9348 0.2500 0.8912; neighbours 1 O at 1.14 Å, 1 Os at 1.91 Å
S ×2 at 0.5146 0.2500 0.4014; neighbours 3 Os at 2.31–2.36 Å
O ×4 at 0.3784 0.4993 0.6570; neighbours 1 C at 1.14 Å
O ×4 at 0.2773 0.3696 0.8651; neighbours 1 C at 1.14 Å
O ×4 at 0.0638 0.5164 0.1833; neighbours 1 C at 1.15 Å
O ×2 at 0.5249 0.2500 0.7977; neighbours 1 C at 1.15 Å
O ×4 at 0.0052 0.0985 0.4788; neighbours 1 C at 1.14 Å
O ×4 at 0.7172 0.0986 0.0813; neighbours 1 C at 1.15 Å
O ×2 at 0.9003 0.2500 0.7565; neighbours 1 C at 1.14 Å
Volume 479.4 Å³ per formula unit, formation energy -18.87 eV per formula unit

### Os3C8SO8
Space group P2_1/c (No. 14), 160 atoms in the conventional cell
Cell: a = 9.942 Å, b = 12.362 Å, c = 21.007 Å, β = 91.57 °
Os ×4 at 0.5580 0.1890 0.5078; neighbours 3 C at 1.90–1.93 Å, 1 S at 2.29 Å
Os ×4 at 0.0309 0.8466 0.1067; neighbours 3 C at 1.90 Å, 1 S at 2.45 Å
Os ×4 at 0.2614 0.9328 0.1732; neighbours 3 C at 1.89–1.93 Å, 1 S at 2.41 Å
Os ×4 at 0.1872 0.7847 0.6903; neighbours 3 C at 1.89–1.93 Å
Os ×4 at 0.5850 0.2631 0.3820; neighbours 2 C at 1.89–1.91 Å, 2 S at 2.35–2.47 Å, 1 Os at 2.69 Å
Os ×4 at 0.1934 0.6920 0.0547; neighbours 2 C at 1.90 Å, 2 S at 2.34–2.43 Å, 1 Os at 2.69 Å
C ×4 at 0.1100 0.2475 0.3768; neighbours 1 O at 1.14 Å, 1 Os at 1.90 Å
C ×4 at 0.6297 0.6644 0.9848; neighbours 1 O at 1.14 Å, 1 Os at 1.90 Å
C ×4 at 0.4483 0.8224 0.9445; neighbours 1 O at 1.14 Å, 1 Os at 1.93 Å
C ×4 at 0.8345 0.0408 0.7510; neighbours 1 O at 1.14 Å, 1 Os at 1.91 Å
C ×4 at 0.7337 0.9173 0.8522; neighbours 1 O at 1.14 Å, 1 Os at 1.93 Å
C ×4 at 0.6063 0.3966 0.0800; neighbours 1 O at 1.14 Å, 1 Os at 1.90 Å
C ×4 at 0.0287 0.7787 0.7396; neighbours 1 O at 1.15 Å, 1 Os at 1.91 Å
C ×4 at 0.4727 0.2146 0.3135; neighbours 1 O at 1.15 Å, 1 Os at 1.89 Å
C ×4 at 0.9511 0.8799 0.0257; neighbours 1 O at 1.14 Å, 1 Os at 1.90 Å
C ×4 at 0.4336 0.3399 0.4132; neighbours 1 O at 1.15 Å, 1 Os at 1.91 Å
C ×4 at 0.7041 0.2273 0.2346; neighbours 1 O at 1.15 Å, 1 Os at 1.89 Å
C ×4 at 0.5690 0.4496 0.2851; neighbours 1 O at 1.15 Å, 1 Os at 1.89 Å
C ×4 at 0.1417 0.7934 0.4668; neighbours 1 O at 1.15 Å, 1 Os at 1.91 Å
C ×4 at 0.9335 0.4216 0.9370; neighbours 1 O at 1.15 Å, 1 Os at 1.90 Å
C ×4 at 0.9458 0.9676 0.1451; neighbours 1 O at 1.15 Å, 1 Os at 1.91 Å
C ×4 at 0.1916 0.5596 0.1913; neighbours 1 O at 1.14 Å, 1 Os at 1.93 Å
S ×4 at 0.6157 0.0869 0.4218; neighbours 3 Os at 2.29–2.35 Å
S ×4 at 0.7482 0.3826 0.4377; neighbours 4 Os at 2.41–2.47 Å
O ×4 at 0.2724 0.1711 0.1326; neighbours 1 C at 1.14 Å
O ×4 at 0.8050 0.6868 0.1309; neighbours 1 C at 1.14 Å
O ×4 at 0.0121 0.4883 0.9311; neighbours 1 C at 1.15 Å
O ×4 at 0.1056 0.7795 0.4151; neighbours 1 C at 1.15 Å
O ×4 at 0.3605 0.7337 0.3113; neighbours 1 C at 1.15 Å
O ×4 at 0.5459 0.0968 0.0816; neighbours 1 C at 1.14 Å
O ×4 at 0.4036 0.1859 0.2723; neighbours 1 C at 1.15 Å
O ×4 at 0.2572 0.3512 0.0181; neighbours 1 C at 1.14 Å
O ×4 at 0.3597 0.9488 0.3776; neighbours 1 C at 1.14 Å
O ×4 at 0.9360 0.7233 0.2708; neighbours 1 C at 1.15 Å
O ×4 at 0.1119 0.5391 0.3341; neighbours 1 C at 1.15 Å
O ×4 at 0.0936 0.3964 0.5241; neighbours 1 C at 1.14 Å
O ×4 at 0.1066 0.5243 0.7939; neighbours 1 C at 1.14 Å
O ×4 at 0.3407 0.3872 0.4291; neighbours 1 C at 1.15 Å
O ×4 at 0.5321 0.5377 0.7414; neighbours 1 C at 1.15 Å
O ×4 at 0.8062 0.9672 0.3065; neighbours 1 C at 1.14 Å
Volume 322.6 Å³ per formula unit, formation energy -12.94 eV per formula unit

### Os3C8S2O8
Space group P2_1/c (No. 14), 168 atoms in the conventional cell
Cell: a = 13.627 Å, b = 11.965 Å, c = 19.203 Å, β = 116.31 °
Os ×4 at 0.2559 0.7050 0.1963; neighbours 3 C at 1.91 Å, 2 S at 2.41–2.42 Å
Os ×4 at 0.8535 0.7160 0.8093; neighbours 3 C at 1.90–1.93 Å, 2 S at 2.38–2.41 Å
Os ×4 at 0.2859 0.4594 0.2008; neighbours 2 C at 1.88 Å, 2 S at 2.37–2.43 Å
Os ×4 at 0.6890 0.1975 0.9596; neighbours 3 C at 1.89–1.93 Å, 2 S at 2.37–2.40 Å
Os ×4 at 0.6544 0.0870 0.3990; neighbours 2 C at 1.88 Å, 2 S at 2.36–2.43 Å
Os ×4 at 0.2219 0.1232 0.5415; neighbours 3 C at 1.91 Å, 2 S at 2.42 Å
C ×4 at 0.4435 0.8581 0.0393; neighbours 1 O at 1.14 Å, 1 Os at 1.93 Å
C ×4 at 0.6610 0.6654 0.9829; neighbours 1 O at 1.14 Å, 1 Os at 1.92 Å
C ×4 at 0.7381 0.0505 0.9565; neighbours 1 O at 1.14 Å, 1 Os at 1.89 Å
C ×4 at 0.7820 0.6877 0.2204; neighbours 1 O at 1.14 Å, 1 Os at 1.93 Å
C ×4 at 0.1251 0.2597 0.9825; neighbours 1 O at 1.14 Å, 1 Os at 1.91 Å
C ×4 at 0.1629 0.4759 0.9537; neighbours 1 O at 1.14 Å, 1 Os at 1.92 Å
C ×4 at 0.9481 0.6692 0.3708; neighbours 1 O at 1.14 Å, 1 Os at 1.90 Å
C ×4 at 0.1250 0.8458 0.7008; neighbours 1 O at 1.14 Å, 1 Os at 1.92 Å
C ×4 at 0.2282 0.7073 0.4297; neighbours 1 O at 1.14 Å, 1 Os at 1.92 Å
C ×4 at 0.7423 0.5373 0.7118; neighbours 1 O at 1.16 Å, 1 Os at 1.88 Å
C ×4 at 0.3691 0.5867 0.0114; neighbours 1 O at 1.15 Å, 1 Os at 1.88 Å
C ×4 at 0.5663 0.5148 0.7276; neighbours 1 O at 1.15 Å, 1 Os at 1.89 Å
C ×4 at 0.4811 0.5098 0.1492; neighbours 1 O at 1.15 Å, 1 Os at 1.90 Å
C ×4 at 0.6538 0.2995 0.6938; neighbours 1 O at 1.14 Å, 1 Os at 1.92 Å
C ×4 at 0.9537 0.8367 0.2703; neighbours 1 O at 1.14 Å, 1 Os at 1.93 Å
C ×4 at 0.7831 0.3586 0.3038; neighbours 1 O at 1.14 Å, 1 Os at 1.91 Å
S ×4 at 0.8248 0.3087 0.9441; neighbours 3 Os at 2.40–2.43 Å
S ×4 at 0.7006 0.7259 0.8376; neighbours 3 Os at 2.37–2.42 Å
S ×4 at 0.5892 0.2528 0.3268; neighbours 3 Os at 2.36–2.41 Å
S ×4 at 0.1022 0.0661 0.5979; neighbours 3 Os at 2.41–2.43 Å
O ×4 at 0.2605 0.3680 0.8328; neighbours 1 C at 1.14 Å
O ×4 at 0.5966 0.1977 0.1288; neighbours 1 C at 1.14 Å
O ×4 at 0.4770 0.1069 0.9578; neighbours 1 C at 1.14 Å
O ×4 at 0.2465 0.4760 0.3440; neighbours 1 C at 1.16 Å
O ×4 at 0.9355 0.8064 0.0552; neighbours 1 C at 1.14 Å
O ×4 at 0.1758 0.7830 0.8644; neighbours 1 C at 1.14 Å
O ×4 at 0.9922 0.1310 0.7567; neighbours 1 C at 1.14 Å
O ×4 at 0.6169 0.0734 0.5431; neighbours 1 C at 1.15 Å
O ×4 at 0.4372 0.5373 0.8233; neighbours 1 C at 1.15 Å
O ×4 at 0.2326 0.0373 0.0482; neighbours 1 C at 1.14 Å
O ×4 at 0.5914 0.8095 0.4973; neighbours 1 C at 1.14 Å
O ×4 at 0.8694 0.0305 0.6007; neighbours 1 C at 1.14 Å
O ×4 at 0.0453 0.8717 0.7025; neighbours 1 C at 1.14 Å
O ×4 at 0.5202 0.5087 0.3180; neighbours 1 C at 1.15 Å
O ×4 at 0.1933 0.5499 0.6955; neighbours 1 C at 1.14 Å
O ×4 at 0.9960 0.3991 0.5901; neighbours 1 C at 1.14 Å
Volume 350.8 Å³ per formula unit, formation energy -14.32 eV per formula unit